## Relaxed crystal structure (calculated, machine-learned potential, ±3 kJ/mol per atom)

TlCu6S4
Space group I4/mmm (No. 139), 22 atoms in the conventional cell
Cell: a = 3.877 Å, c = 24.096 Å
Tl ×2 at 0.0000 0.0000 0.0000; neighbours 8 S at 3.33 Å
Cu ×4 at 0.0000 0.5000 0.2500; neighbours 4 S at 2.37 Å
Cu ×8 at 0.0000 0.5000 0.3710; neighbours 4 S at 2.29–2.48 Å
S ×4 at 0.0000 0.0000 0.4217; neighbours 4 Cu at 2.29 Å, 4 Tl at 3.33 Å
S ×4 at 0.0000 0.0000 0.1935; neighbours 8 Cu at 2.37–2.48 Å
Volume 181.1 Å³ per formula unit, formation energy -304 kJ/mol